## Polymorphs of CsAuTe (calculated, from a machine-learned potential, ±1.9 kJ/mol)

a) Pmma, 114.2 Å³ per formula unit, energy above the lowest 0.0 kJ/mol
   Cs: 4 Au at 3.70 Å, 6 Te at 3.98 Å, 8 Cs at 4.24–6.00 Å
   Te: 2 Au at 2.60 Å, 6 Cs at 3.98 Å
   Au: 2 Te at 2.60 Å, 2 Au at 3.00 Å, 4 Cs at 3.70 Å

b) Pmma, 114.5 Å³ per formula unit, energy above the lowest 0.0 kJ/mol
   Cs: 4 Au at 3.70 Å, 6 Te at 3.99 Å, 8 Cs at 4.24–5.99 Å
   Te: 2 Au at 2.60 Å, 6 Cs at 3.99 Å
   Au: 2 Te at 2.60 Å, 2 Au at 2.99 Å, 4 Cs at 3.70 Å

---

## Polymorphs of CsB5O8 (±7 meV/atom)

A) Pnma, 155.3 Å³ per formula unit, energy above the lowest 1 meV/atom
   Cs: 16 O at 3.09–3.90 Å
   B: 3 to 4 O at 1.35–1.53 Å
   O: 2 to 3 B at 1.35–1.53 Å, 1 to 3 Cs at 3.09–3.90 Å
B) Pbca, 196.3 Å³ per formula unit, energy above the lowest 12 meV/atom
   Cs: 13 O at 3.02–3.99 Å
   B: 3 to 4 O at 1.34–1.49 Å
   O: 2 B at 1.34–1.49 Å, 1 to 2 Cs at 3.02–3.99 Å
C) P2_1/c, 170.7 Å³ per formula unit, energy above the lowest 5 meV/atom
   Cs: 14 O at 3.03–3.99 Å
   B: 3 to 4 O at 1.35–1.49 Å
   O: 2 B at 1.35–1.49 Å, 1 to 3 Cs at 3.03–3.99 Å
D) Pbca, 172.1 Å³ per formula unit, energy above the lowest 0 meV/atom
   Cs: 14 O at 3.02–3.86 Å
   B: 3 to 4 O at 1.34–1.48 Å
   O: 2 B at 1.34–1.48 Å, 1 to 3 Cs at 3.02–3.86 Å

---

## Polymorphs of CsBaMg6 (±5 kJ/mol)

A) Pm, 285.5 Å³ per formula unit, relative energy 16.5 kJ/mol; a = 6.856 Å, b = 5.031 Å, c = 8.635 Å, β = 106.5 °
   Cs (0.511, 0.500, 0.189): 13 Mg at 3.63–4.42 Å, 3 Ba at 4.30–5.10 Å, 2 Cs at 5.03 Å
   Ba (0.229, 0.500, 0.575): 11 Mg at 3.58–4.44 Å, 3 Cs at 4.30–5.10 Å, 2 Ba at 5.03 Å
   Mg (0.775, 0.500, 0.703): 7 Mg at 2.84–3.42 Å, 2 Ba at 3.58 Å, 1 Cs at 4.29 Å
   Mg (0.959, 0.500, 0.042): 7 Mg at 2.84–3.49 Å, 2 Cs at 3.63 Å, 1 Ba at 4.44 Å
   Mg (0.103, 0.000, 0.876): 7 Mg at 3.15–3.42 Å, 2 Ba at 3.89 Å, 2 Cs at 4.14 Å
   Mg (0.001, 0.000, 0.236): 4 Mg at 2.99–3.37 Å, 2 Ba at 3.84 Å, 4 Cs at 4.13–4.42 Å
   Mg (0.797, 0.000, 0.526): 5 Mg at 2.97–3.35 Å, 2 Ba at 3.82 Å, 2 Cs at 3.92 Å
   Mg (0.624, 0.000, 0.851): 6 Mg at 3.13–3.49 Å, 2 Ba at 3.96 Å, 2 Cs at 4.09 Å

B) Pm, 262.4 Å³ per formula unit, relative energy 0.0 kJ/mol; a = 5.835 Å, b = 5.213 Å, c = 8.663 Å, β = 95.4 °
   Cs (0.795, 0.500, 0.785): 4 Ba at 3.74–4.21 Å, 10 Mg at 3.78–4.77 Å, 4 Cs at 5.21–5.84 Å
   Ba (0.230, 0.000, 0.709): 8 Mg at 3.68–4.09 Å, 4 Cs at 3.74–4.21 Å, 2 Ba at 5.21 Å
   Mg (0.359, 0.500, 0.421): 7 Mg at 3.05–3.26 Å, 2 Ba at 3.73 Å, 2 Cs at 3.87–4.77 Å
   Mg (0.329, 0.500, 0.068): 7 Mg at 3.05–3.43 Å, 2 Cs at 3.78–3.83 Å, 2 Ba at 4.06 Å
   Mg (0.849, 0.500, 0.268): 10 Mg at 3.14–3.43 Å, 2 Cs at 4.17–4.52 Å
   Mg (0.624, 0.000, 0.082): 7 Mg at 3.02–3.27 Å, 1 Ba at 3.79 Å, 2 Cs at 3.86 Å
   Mg (0.671, 0.000, 0.432): 7 Mg at 3.02–3.38 Å, 2 Ba at 3.68–3.86 Å, 2 Cs at 4.03 Å
   Mg (0.143, 0.000, 0.235): 10 Mg at 3.15–3.38 Å, 1 Ba at 4.09 Å

---

## Polymorphs of CsBeF3 (±3 kJ/mol)

1) Pnma, 88.9 Å³ per formula unit, relative energy 0.0 kJ/mol; a = 4.805 Å, b = 5.976 Å, c = 12.388 Å
   Cs (0.737, 0.750, 0.606): 10 F at 2.94–3.84 Å
   Be (0.315, 0.750, 0.179): 4 F at 1.51–1.60 Å
   F (0.363, 0.250, 0.787): 2 Be at 1.58–1.60 Å, 2 Cs at 3.33 Å
   F (0.741, 0.037, 0.883): 1 Be at 1.51 Å, 4 Cs at 2.94–3.84 Å
2) R3m, 91.6 Å³ per formula unit, relative energy 52.3 kJ/mol; a = 6.100 Å, c = 8.513 Å
   Cs (0.333, 0.667, 0.634): 12 F at 3.00–3.80 Å
   Be (0.333, 0.667, 0.059): 3 F at 1.46 Å
   F (0.058, 0.529, 0.046): 1 Be at 1.46 Å, 4 Cs at 3.00–3.80 Å